Crystal structures (computed, ±0.03 eV/atom)

### LiSb4P7O24
Space group P-1 (No. 2), 72 atoms in the conventional cell
Cell: a = 10.069 Å, b = 10.843 Å, c = 11.139 Å, α = 62.05 °, β = 64.36 °, γ = 75.98 °
Li ×2 at 0.1385 0.2282 0.3791
Sb ×2 at 0.2476 0.9487 0.2581
Sb ×2 at 0.0874 0.3303 0.9389
Sb ×2 at 0.3614 0.6544 0.1267
Sb ×2 at 0.3952 0.7671 0.5921
P ×2 at 0.9718 0.8339 0.2341
P ×2 at 0.1566 0.5882 0.6040
P ×2 at 0.0960 0.9438 0.6697
P ×2 at 0.5346 0.0851 0.2051
P ×2 at 0.2423 0.3766 0.4818
P ×2 at 0.3781 0.1419 0.8896
P ×2 at 0.3227 0.5209 0.9330
O ×2 at 0.0684 0.0856 0.2714
O ×2 at 0.8394 0.9662 0.4891
O ×2 at 0.2750 0.0559 0.0431
O ×2 at 0.0504 0.1759 0.8847
O ×2 at 0.0642 0.7182 0.5638
O ×2 at 0.0720 0.4715 0.7523
O ×2 at 0.2680 0.5818 0.0463
O ×2 at 0.1287 0.8224 0.2206
O ×2 at 0.1897 0.5249 0.4878
O ×2 at 0.3781 0.1025 0.2077
O ×2 at 0.1101 0.2822 0.6134
O ×2 at 0.1023 0.0230 0.7597
O ×2 at 0.1773 0.8048 0.7269
O ×2 at 0.2393 0.3849 0.3465
O ×2 at 0.1849 0.4833 0.9373
O ×2 at 0.3056 0.6065 0.5961
O ×2 at 0.2992 0.2836 0.8308
O ×2 at 0.6369 0.1793 0.0552
O ×2 at 0.5980 0.9299 0.2147
O ×2 at 0.3817 0.3269 0.5102
O ×2 at 0.5432 0.0927 0.3310
O ×2 at 0.4712 0.8414 0.1247
O ×2 at 0.5731 0.6068 0.0194
O ×2 at 0.4158 0.6219 0.7790
Volume 483.6 Å³ per formula unit, formation energy −2.198 eV/atom

### Li3Sb3P8O29
Space group C2/c (No. 15), 172 atoms in the conventional cell
Cell: a = 16.493 Å, b = 9.614 Å, c = 14.573 Å, β = 92.06 °
Li ×4 at 0.5000 0.5000 0.0000
Li ×8 at 0.6090 0.2690 0.5337
Sb ×8 at 0.7808 0.1968 0.2319
Sb ×4 at 0.5000 0.0438 0.2500
P ×8 at 0.8571 0.0776 0.8415
P ×8 at 0.6155 0.2852 0.3374
P ×8 at 0.6601 0.0343 0.6405
P ×8 at 0.5393 0.2603 0.8436
O ×8 at 0.4002 0.6174 0.7488
O ×8 at 0.3837 0.6355 0.5767
O ×8 at 0.8312 0.0756 0.3253
O ×8 at 0.7792 0.1685 0.8445
O ×8 at 0.7425 0.0406 0.1593
O ×8 at 0.6950 0.2055 0.3204
O ×8 at 0.5873 0.4091 0.0793
O ×8 at 0.6276 0.3128 0.8487
O ×8 at 0.6565 0.1576 0.7091
O ×8 at 0.6479 0.0825 0.5456
O ×8 at 0.5959 0.0677 0.1771
O ×8 at 0.5453 0.1798 0.3346
O ×4 at 0.5000 0.3188 0.7500
O ×8 at 0.5069 0.3130 0.5796
O ×8 at 0.5395 0.1002 0.8350
Volume 577.3 Å³ per formula unit, formation energy −2.253 eV/atom

### LiSbP4O12
Space group C2/c (No. 15), 72 atoms in the conventional cell
Cell: a = 16.204 Å, b = 6.946 Å, c = 9.689 Å, β = 125.85 °
Li ×4 at 0.0000 0.6883 0.2500
Sb ×4 at 0.0000 0.1674 0.2500
P ×8 at 0.3556 0.6477 0.8071
P ×8 at 0.3601 0.0596 0.8799
O ×8 at 0.3737 0.2250 0.7988
O ×8 at 0.3460 0.8719 0.7725
O ×8 at 0.3767 0.6008 0.9746
O ×8 at 0.2495 0.5717 0.6540
O ×8 at 0.0671 0.9124 0.2240
O ×8 at 0.0663 0.5213 0.4359
Volume 221.0 Å³ per formula unit, formation energy −2.328 eV/atom

### LiSbP2O7
Space group P2_1/c (No. 14), 44 atoms in the conventional cell
Cell: a = 8.076 Å, b = 9.474 Å, c = 8.181 Å, β = 116.52 °
Li ×4 at 0.8909 0.7813 0.4196
Sb ×4 at 0.7806 0.4250 0.2601
P ×4 at 0.8272 0.0846 0.2061
P ×4 at 0.5227 0.1771 0.2572
O ×4 at 0.8893 0.9494 0.3053
O ×4 at 0.9118 0.2184 0.3238
O ×4 at 0.8751 0.4040 0.5450
O ×4 at 0.6099 0.1052 0.1339
O ×4 at 0.6820 0.6456 0.3382
O ×4 at 0.6236 0.1219 0.4472
O ×4 at 0.5499 0.3374 0.2429
Volume 140.0 Å³ per formula unit, formation energy −2.269 eV/atom

### Li3SbP2O8
Space group P2_1/c (No. 14), 56 atoms in the conventional cell
Cell: a = 4.927 Å, b = 17.999 Å, c = 8.695 Å, β = 124.34 °
Li ×4 at 0.6295 0.6868 0.4332
Li ×4 at 0.1810 0.9156 0.9858
Li ×4 at 0.9710 0.0538 0.7354
Sb ×4 at 0.7398 0.8669 0.5753
P ×4 at 0.0440 0.7202 0.8472
P ×4 at 0.4577 0.5370 0.2327
O ×4 at 0.1903 0.2250 0.5920
O ×4 at 0.3988 0.7080 0.0236
O ×4 at 0.2862 0.3962 0.6862
O ×4 at 0.9426 0.6619 0.6995
O ×4 at 0.7346 0.0508 0.4758
O ×4 at 0.7551 0.0426 0.1911
O ×4 at 0.0867 0.7994 0.7868
O ×4 at 0.6503 0.4646 0.2929
Volume 159.2 Å³ per formula unit, formation energy −2.409 eV/atom

### LiSbP4O12
Space group C222_1 (No. 20), 144 atoms in the conventional cell
Cell: a = 9.207 Å, b = 11.008 Å, c = 18.198 Å
Li ×8 at 0.2860 0.7595 0.3411
Sb ×8 at 0.1689 0.9156 0.1499
P ×8 at 0.4053 0.3192 0.8691
P ×8 at 0.5437 0.2496 0.4719
P ×4 at 0.5000 0.2140 0.2500
P ×8 at 0.6699 0.9801 0.8078
P ×4 at 0.3716 0.0000 0.0000
O ×8 at 0.5485 0.3493 0.8380
O ×8 at 0.3333 0.2040 0.8420
O ×8 at 0.3963 0.2933 0.4503
O ×8 at 0.4101 0.3185 0.9549
O ×8 at 0.3341 0.2572 0.0786
O ×8 at 0.6284 0.2868 0.2723
O ×8 at 0.6145 0.0910 0.8410
O ×8 at 0.4781 0.1105 0.0002
O ×8 at 0.7983 0.0704 0.1428
O ×8 at 0.5498 0.1249 0.1856
O ×8 at 0.2842 0.0012 0.0698
O ×8 at 0.2828 0.9799 0.7719
Volume 230.6 Å³ per formula unit, formation energy −2.295 eV/atom

### LiSbP2O7
Space group Pna2_1 (No. 33), 88 atoms in the conventional cell
Cell: a = 8.237 Å, b = 17.747 Å, c = 8.162 Å
Li ×4 at 0.3654 0.2501 0.3583
Li ×4 at 0.3615 0.2418 0.9501
Sb ×4 at 0.4136 0.8899 0.2087
Sb ×4 at 0.4205 0.6322 0.7159
P ×4 at 0.4349 0.0832 0.3287
P ×4 at 0.4888 0.2975 0.6379
P ×4 at 0.3579 0.8139 0.6404
P ×4 at 0.3081 0.6068 0.3395
O ×4 at 0.4426 0.8135 0.4795
O ×4 at 0.4236 0.5445 0.3530
O ×4 at 0.5147 0.9350 0.0013
O ×4 at 0.3422 0.6652 0.1930
O ×4 at 0.4032 0.8861 0.7440
O ×4 at 0.4122 0.7470 0.7518
O ×4 at 0.5257 0.2141 0.5973
O ×4 at 0.3664 0.0189 0.2351
O ×4 at 0.4410 0.3354 0.4777
O ×4 at 0.3069 0.6593 0.4960
O ×4 at 0.3694 0.0856 0.8059
O ×4 at 0.3254 0.3117 0.1336
O ×4 at 0.3109 0.1489 0.3226
O ×4 at 0.1300 0.8052 0.2741
Volume 149.1 Å³ per formula unit, formation energy −2.254 eV/atom

### LiSbP2O7
Space group P2_1/c (No. 14), 44 atoms in the conventional cell
Cell: a = 7.924 Å, b = 4.957 Å, c = 13.968 Å, β = 107.09 °
Li ×4 at 0.4225 0.7461 0.3028
Sb ×4 at 0.2508 0.7754 0.0506
P ×4 at 0.8015 0.7821 0.3113
P ×4 at 0.6822 0.7754 0.5968
O ×4 at 0.6519 0.4253 0.0887
O ×4 at 0.1789 0.1959 0.7999
O ×4 at 0.2547 0.9853 0.1819
O ×4 at 0.6433 0.9631 0.3114
O ×4 at 0.9693 0.6364 0.8837
O ×4 at 0.5134 0.8765 0.0996
O ×4 at 0.2420 0.1618 0.9827
Volume 131.1 Å³ per formula unit, formation energy −2.297 eV/atom